## Relaxed crystal structure (calculated, from a machine-learned potential, ±0.05 eV/atom)

LaOs2
Space group Fd-3m (No. 227), 24 atoms in the conventional cell, origin choice 2
Cell: a = 7.709 Å
La ×8 at 0.8750 0.8750 0.3750; neighbours 12 Os at 3.20 Å, 4 La at 3.34 Å
Os ×16 at 0.5000 0.5000 0.0000; neighbours 6 Os at 2.73 Å, 6 La at 3.20 Å
Volume 57.3 Å³ per formula unit, formation energy 0.036 eV/atom
Same arrangement of atoms: NaAs2, UMn2, NdRu2, LaRu2